## Crystal structures (computed, ±0.7 kcal/mol per atom)

### Gd4TiSe4O4
Space group C2/m (No. 12), 26 atoms in the conventional cell
Cell: a = 15.751 Å, b = 3.733 Å, c = 9.597 Å, β = 117.88 °
Gd ×4 at 0.0245 0.5000 0.8323; neighbours 3 O at 2.24–2.28 Å, 5 Se at 3.03–3.16 Å
Gd ×4 at 0.7230 0.5000 0.8232; neighbours 4 O at 2.25–2.40 Å, 4 Se at 3.01–3.21 Å
Ti ×2 at 0.5000 0.5000 0.5000; neighbours 2 O at 1.89 Å, 4 Se at 2.64 Å
Se ×4 at 0.8839 0.0000 0.8670; neighbours 6 Gd at 3.01–3.16 Å
Se ×4 at 0.3775 0.0000 0.4837; neighbours 2 Ti at 2.64 Å, 3 Gd at 3.05–3.21 Å
O ×4 at 0.8173 0.5000 0.0900; neighbours 4 Gd at 2.24–2.28 Å
O ×4 at 0.9484 0.0000 0.2784; neighbours 1 Ti at 1.89 Å, 3 Gd at 2.28–2.40 Å
Volume 249.4 Å³ per formula unit, formation energy -875 kcal/mol

### Gd2SiO5
Space group P2_1/c (No. 14), 32 atoms in the conventional cell
Cell: a = 9.090 Å, b = 7.014 Å, c = 6.717 Å, β = 107.44 °
Gd ×4 at 0.8866 0.1466 0.5849; neighbours 9 O at 2.29–2.74 Å
Gd ×4 at 0.4749 0.6241 0.7651; neighbours 7 O at 2.27–2.52 Å
Si ×4 at 0.7978 0.5871 0.5402; neighbours 4 O at 1.59–1.64 Å
O ×4 at 0.7952 0.4304 0.3572; neighbours 1 Si at 1.64 Å, 3 Gd at 2.29–2.50 Å
O ×4 at 0.8662 0.4578 0.7470; neighbours 1 Si at 1.62 Å, 3 Gd at 2.34–2.56 Å
O ×4 at 0.6145 0.6375 0.4929; neighbours 1 Si at 1.64 Å, 3 Gd at 2.36–2.52 Å
O ×4 at 0.9048 0.7694 0.5521; neighbours 1 Si at 1.59 Å, 3 Gd at 2.42–2.74 Å
O ×4 at 0.6168 0.3796 0.9488; neighbours 4 Gd at 2.27–2.35 Å
Volume 102.2 Å³ per formula unit, formation energy -681 kcal/mol

### Gd2Si2O7
Space group Pnma (No. 62), 44 atoms in the conventional cell
Cell: a = 13.808 Å, b = 8.261 Å, c = 5.041 Å
Gd ×8 at 0.3747 0.0084 0.3364; neighbours 7 O at 2.26–2.52 Å
Si ×4 at 0.9608 0.7500 0.6241; neighbours 4 O at 1.61–1.67 Å
Si ×4 at 0.1799 0.7500 0.3754; neighbours 4 O at 1.60–1.66 Å
O ×4 at 0.9006 0.7500 0.3503; neighbours 1 Si at 1.61 Å, 2 Gd at 2.36 Å
O ×8 at 0.9530 0.9167 0.7890; neighbours 1 Si at 1.61 Å, 2 Gd at 2.30–2.47 Å
O ×4 at 0.0795 0.7500 0.5581; neighbours 2 Si at 1.66 Å, 2 Gd at 2.52 Å
O ×8 at 0.2686 0.0879 0.9829; neighbours 1 Si at 1.61 Å, 2 Gd at 2.26–2.40 Å
O ×4 at 0.3457 0.2500 0.5653; neighbours 1 Si at 1.60 Å, 2 Gd at 2.34 Å
Volume 143.8 Å³ per formula unit, formation energy -906 kcal/mol